Crystal structure (computed, machine-learned potential, ±1.2 kcal/mol per atom)

FeH6PNO5
Space group P1 (No. 1), 56 atoms in the conventional cell
Cell: a = 5.614 Å, b = 8.799 Å, c = 9.575 Å, α = 89.93 °, β = 88.98 °, γ = 89.99 °
Fe ×1; neighbours 6 O at 2.00–2.35 Å
Fe ×1; neighbours 6 O at 2.02–2.34 Å
Fe ×1; neighbours 6 O at 2.02–2.39 Å
Fe ×1; neighbours 6 O at 2.03–2.26 Å
P ×1; neighbours 4 O at 1.52–1.56 Å
P ×1; neighbours 4 O at 1.52–1.56 Å
P ×1; neighbours 4 O at 1.52–1.56 Å
P ×1; neighbours 4 O at 1.52–1.56 Å
H ×1; neighbours 1 N at 1.04 Å
H ×1; neighbours 1 N at 1.04 Å
H ×1; neighbours 1 N at 1.04 Å
H ×1; neighbours 1 N at 1.04 Å
H ×1; neighbours 1 N at 1.04 Å
H ×1; neighbours 1 N at 1.04 Å
H ×1; neighbours 1 N at 1.04 Å
H ×1; neighbours 1 N at 1.04 Å
H ×1; neighbours 1 N at 1.03 Å
H ×1; neighbours 1 N at 1.03 Å
H ×1; neighbours 1 N at 1.02 Å
H ×1; neighbours 1 N at 1.02 Å
H ×1; neighbours 1 N at 1.03 Å
H ×1; neighbours 1 N at 1.03 Å
H ×1; neighbours 1 N at 1.02 Å
H ×1; neighbours 1 N at 1.02 Å
H ×1; neighbours 1 O at 0.97 Å
H ×1; neighbours 1 O at 0.97 Å
H ×1; neighbours 1 O at 0.97 Å
H ×1; neighbours 1 O at 0.97 Å
H ×1; neighbours 1 O at 0.97 Å
H ×1; neighbours 1 O at 0.97 Å
H ×1; neighbours 1 O at 0.97 Å
H ×1; neighbours 1 O at 0.97 Å
N ×1; neighbours 4 H at 1.02–1.04 Å
N ×1; neighbours 4 H at 1.02–1.04 Å
N ×1; neighbours 4 H at 1.02–1.04 Å
N ×1; neighbours 4 H at 1.02–1.04 Å
O ×1; neighbours 1 P at 1.52 Å, 1 Fe at 2.09 Å
O ×1; neighbours 1 P at 1.52 Å, 1 Fe at 2.09 Å
O ×1; neighbours 1 P at 1.52 Å, 1 Fe at 2.09 Å
O ×1; neighbours 1 P at 1.52 Å, 1 Fe at 2.09 Å
O ×1; neighbours 1 P at 1.53 Å
O ×1; neighbours 1 P at 1.53 Å
O ×1; neighbours 1 P at 1.53 Å
O ×1; neighbours 1 P at 1.53 Å
O ×1; neighbours 2 H at 0.97 Å, 1 Fe at 2.23 Å
O ×1; neighbours 2 H at 0.97 Å, 1 Fe at 2.22 Å
O ×1; neighbours 2 H at 0.97 Å, 1 Fe at 2.22 Å
O ×1; neighbours 2 H at 0.97 Å, 1 Fe at 2.21 Å
O ×1; neighbours 1 P at 1.56 Å, 2 Fe at 2.09 Å
O ×1; neighbours 1 P at 1.56 Å, 2 Fe at 2.09–2.11 Å
O ×1; neighbours 1 P at 1.56 Å, 2 Fe at 2.03–2.39 Å
O ×1; neighbours 1 P at 1.56 Å, 2 Fe at 2.02–2.35 Å
O ×1; neighbours 1 P at 1.55 Å, 2 Fe at 2.08–2.12 Å
O ×1; neighbours 1 P at 1.56 Å, 2 Fe at 2.11–2.18 Å
O ×1; neighbours 1 P at 1.56 Å, 2 Fe at 2.02–2.34 Å
O ×1; neighbours 1 P at 1.55 Å, 2 Fe at 2.00–2.26 Å
Volume 118.2 Å³ per formula unit, formation energy -445 kcal/mol